Crystal structure (calculated, ±1.2 kcal/mol per atom)

Mg2MnGa3
Space group Cmcm (No. 63), 24 atoms in the conventional cell
Cell: a = 5.430 Å, b = 8.670 Å, c = 8.557 Å
Mg ×8 at 0.5000 0.8265 0.5664; neighbours 9 Ga at 2.89–3.16 Å, 3 Mn at 3.07–3.14 Å, 4 Mg at 3.14–3.23 Å
Mn ×4 at 0.5000 0.6598 0.2500; neighbours 6 Ga at 2.53–2.59 Å, 6 Mg at 3.07–3.14 Å
Ga ×8 at 0.7364 0.9107 0.2500; neighbours 2 Mn at 2.53–2.59 Å, 4 Ga at 2.57–2.86 Å, 6 Mg at 2.96–3.08 Å
Ga ×4 at 0.0000 0.0000 0.0000; neighbours 2 Mn at 2.55 Å, 4 Ga at 2.69 Å, 6 Mg at 2.89–3.16 Å
Volume 100.7 Å³ per formula unit, formation energy -26 kcal/mol


Crystal structures (±3 kJ/mol per atom)

TeI7
Space group P4/nmm (No. 129), 16 atoms in the conventional cell, origin choice 2
Cell: a = 11.945 Å, c = 6.041 Å
Te ×2 at 0.2500 0.2500 0.7462
I ×8 at 0.2500 0.4949 0.7474
I ×2 at 0.2500 0.2500 0.2468
I ×4 at 0.7500 0.2500 0.7499
Volume 431.0 Å³ per formula unit, formation energy 119 kJ/mol

SnC2O4
Space group C2/c (No. 15), 28 atoms in the conventional cell
Cell: a = 10.301 Å, b = 5.453 Å, c = 8.224 Å, β = 125.11 °
Sn ×4 at 0.0000 0.8802 0.2500
C ×8 at 0.8025 0.7028 0.4678
O ×8 at 0.0666 0.1890 0.4592
O ×8 at 0.7518 0.5279 0.3499
Volume 94.5 Å³ per formula unit, formation energy -875 kJ/mol

Sr3ScRhO6
Space group R-3c (No. 167), 66 atoms in the conventional cell
Cell: a = 9.628 Å, c = 10.997 Å
Sr ×18 at 0.7035 0.6667 0.4167
Sc ×6 at 0.0000 0.0000 0.7500
Rh ×6 at 0.0000 0.0000 0.5000
O ×36 at 0.1739 0.0211 0.6189
Volume 147.1 Å³ per formula unit, formation energy -3097 kJ/mol